# Mixtures of solids and their lowest-energy products at 0 K (calculated)

17 Mg3N2 + 40 La ⟶ 3 Mg17La2 + 34 LaN   -551 ± 80 kcal/mol
CsI + In: no products of lower energy found
GdN + LuN: no products of lower energy found
2 AuF3 + 3 Ni ⟶ 2 Au + 3 NiF2   -296 ± 5 kcal/mol
AsCl5 + OsCl4: no products of lower energy found
OsO2 + Zr ⟶ Os + ZrO2   -195 ± 1.8 kcal/mol
Na2O + Ag: no products of lower energy found
Sc2Se3 + 2 Tm ⟶ Sc + ScSe + 2 TmSe   -42 ± 6 kcal/mol
CeO2 + Pt: no products of lower energy found
SbF3 + FeF3: no products of lower energy found


# Solid-state reactions, energies at 0 K

Mg3N2 + 3 ZnO -> 3 MgO + Zn3N2   -81 ± 9 kcal/mol
LiI + AgCl -> LiCl + AgI   -17 ± 0.7 kcal/mol
2 Ag2Te + ZrS2 -> 2 Ag2S + ZrTe2   51 ± 6 kcal/mol
2 BeO + ZrF4 -> 2 BeF2 + ZrO2   -7 ± 3 kcal/mol
3 Cs2O + Y2S3 -> 3 Cs2S + Y2O3   -195 ± 7 kcal/mol
2 Ag3N + Al2Se3 -> 3 Ag2Se + 2 AlN   -211 ± 10 kcal/mol


Mg3N2 + Y2Te3 = 3 MgTe + 2 YN   -28 ± 8 kcal/mol
RbCl + AgF = RbF + AgCl   -11 ± 0.7 kcal/mol
2 La2S3 + 3 ZrSe2 = 2 La2Se3 + 3 ZrS2   -3 ± 13 kcal/mol
3 CdCl2 + Gd2Se3 = 3 CdSe + 2 GdCl3   -57 ± 10 kcal/mol
3 MgTe + Y2S3 = 3 MgS + Y2Te3   -6 ± 8 kcal/mol
2 GaBr3 + Gd2Te3 = Ga2Te3 + 2 GdBr3   -67 ± 9 kcal/mol